# Crystal structures (computed, ±0.05 eV per atom)

### Na4Y3NbP6O24
Space group P1 (No. 1), 114 atoms in the conventional cell
Cell: a = 8.972 Å, b = 8.990 Å, c = 22.603 Å, α = 89.72 °, β = 89.86 °, γ = 60.23 °
Na: neighbours 5 to 9 O at 2.23–3.00 Å
Y: neighbours 6 to 7 O at 2.12–2.52 Å
Nb: neighbours 6 O at 1.92–2.02 Å
P: neighbours 4 O at 1.49–1.59 Å
O: neighbours 1 P at 1.49–1.59 Å, 0 to 2 Y at 2.12–2.52 Å, 0 to 3 Na at 2.23–3.00 Å, 0 to 1 Nb at 1.92–2.02 Å
Volume 527.5 Å³ per formula unit, formation energy -112.25 eV per formula unit

### AuAl2
Space group Fm-3m (No. 225), 12 atoms in the conventional cell
Cell: a = 5.980 Å
Al ×8 at 0.2500 0.7500 0.2500; neighbours 4 Au at 2.59 Å, 6 Al at 2.99 Å
Au ×4 at 0.0000 0.5000 0.0000; neighbours 8 Al at 2.59 Å
Volume 53.5 Å³ per formula unit, formation energy -1.30 eV per formula unit
Same arrangement of atoms: Mg2Si, PtAl2, K2Te, Mg2Sn

### CaNi2O4
Space group P2/c (No. 13), 28 atoms in the conventional cell
Cell: a = 5.816 Å, b = 4.923 Å, c = 11.918 Å, β = 114.91 °
Ca ×2 at 0.0000 0.8612 0.7500; neighbours 6 O at 2.29–2.38 Å
Ca ×2 at 0.5000 0.5285 0.2500; neighbours 6 O at 2.30–2.42 Å
Ni ×4 at 0.2417 0.5038 0.4914; neighbours 6 O at 1.86–2.17 Å
Ni ×2 at 0.5000 0.0000 0.5000; neighbours 6 O at 1.87–2.03 Å
Ni ×2 at 0.0000 0.0000 0.5000; neighbours 6 O at 1.86–2.10 Å
O ×4 at 0.1942 0.8270 0.4035; neighbours 3 Ni at 1.86–2.10 Å, 1 Ca at 2.29 Å
O ×4 at 0.3045 0.1828 0.5857; neighbours 3 Ni at 1.86–2.03 Å, 1 Ca at 2.30 Å
O ×4 at 0.6132 0.6710 0.6031; neighbours 3 Ni at 1.88–2.17 Å, 2 Ca at 2.33–2.38 Å
O ×4 at 0.8844 0.3231 0.4014; neighbours 3 Ni at 1.92–2.09 Å, 2 Ca at 2.36–2.42 Å
Volume 77.4 Å³ per formula unit, formation energy -12.00 eV per formula unit

### SnNb3H
Space group Ama2 (No. 40), 20 atoms in the conventional cell
Cell: a = 5.329 Å, b = 7.558 Å, c = 7.540 Å
Nb ×4 at 0.2500 0.8724 0.6198; neighbours 1 H at 1.92 Å, 2 Nb at 2.64–2.70 Å, 4 Sn at 2.95–3.00 Å
Nb ×4 at 0.5000 0.0000 0.0084; neighbours 2 H at 1.92 Å, 2 Nb at 2.66 Å, 4 Sn at 2.96–3.01 Å
Nb ×4 at 0.2500 0.1182 0.3719; neighbours 1 H at 1.93 Å, 2 Nb at 2.64–2.70 Å, 4 Sn at 2.95–3.01 Å
Sn ×4 at 0.2500 0.2473 0.7498; neighbours 12 Nb at 2.95–3.01 Å
H ×4 at 0.2500 0.3734 0.3750; neighbours 4 Nb at 1.92 Å
Volume 75.9 Å³ per formula unit, formation energy -1.54 eV per formula unit

### MgTi3
Space group Fm-3m (No. 225), 16 atoms in the conventional cell
Cell: a = 6.631 Å
Mg ×4 at 0.0000 0.5000 0.5000; neighbours 14 Ti at 2.87–3.32 Å
Ti ×4 at 0.5000 0.0000 0.0000; neighbours 8 Ti at 2.87 Å, 6 Mg at 3.32 Å
Ti ×8 at 0.2500 0.7500 0.2500; neighbours 10 Ti at 2.87–3.32 Å, 4 Mg at 2.87 Å
Volume 72.9 Å³ per formula unit, formation energy 1.04 eV per formula unit
Same arrangement of atoms: NaCd3, NaY3, NbNi3, Sr3W

### WF6
Space group Pnma (No. 62), 28 atoms in the conventional cell
Cell: a = 9.345 Å, b = 8.513 Å, c = 4.943 Å
W ×4 at 0.3718 0.2500 0.0839; neighbours 6 F at 1.83 Å
F ×8 at 0.7400 0.9019 0.0696; neighbours 1 W at 1.83 Å
F ×4 at 0.9875 0.2500 0.7144; neighbours 1 W at 1.83 Å
F ×4 at 0.7564 0.2500 0.1164; neighbours 1 W at 1.83 Å
F ×8 at 0.9836 0.4016 0.2607; neighbours 1 W at 1.83 Å
Volume 98.3 Å³ per formula unit, formation energy -18.60 eV per formula unit

# Crystal structure (±0.05 eV/atom)

### HoRhSb
Space group Pnma (No. 62), 12 atoms in the conventional cell
Cell: a = 7.026 Å, b = 4.512 Å, c = 7.726 Å
Ho ×4 at 0.0084 0.7500 0.7972; neighbours 6 Rh at 3.02–3.28 Å, 6 Sb at 3.11–3.28 Å, 6 Ho at 3.59–4.51 Å
Sb ×4 at 0.1960 0.7500 0.4083; neighbours 4 Rh at 2.62–2.76 Å, 6 Ho at 3.11–3.28 Å
Rh ×4 at 0.3037 0.7500 0.0812; neighbours 4 Sb at 2.62–2.76 Å, 6 Ho at 3.02–3.28 Å
Volume 61.2 Å³ per formula unit, formation energy -1.127 eV/atom